## Median bond lengths in relaxed crystals (calculated)

{"bond": "Sn–F", "neighbours": "3", "average length, median (Å)": "2.07", "average length, middle 80% (Å)": "2.06–2.11", "crystals": "12", "example": "Na7SnS3O12F3"}
{"bond": "Sn–F", "neighbours": "4", "average length, median (Å)": "2.16", "average length, middle 80% (Å)": "2.14–2.25", "crystals": "23", "example": "K2Sn2OF6"}
{"bond": "Sn–F", "neighbours": "5", "average length, median (Å)": "2.21", "average length, middle 80% (Å)": "2.01–2.32", "crystals": "9", "example": "KZrSnF7"}
{"bond": "Sn–F", "neighbours": "6", "average length, median (Å)": "1.96", "average length, middle 80% (Å)": "1.95–1.97", "crystals": "73", "example": "Li2SnF6"}

* * *

| bond | neighbours | average length, median (Å) | average length, middle 80% (Å) | crystals | example |
| --- | --- | --- | --- | --- | --- |
| Sn(II)–N | 2 | 2.08 | 2.07–2.21 | 8 | Zn2SnN2 |
| Sn(II)–N | 3 | 2.19 | 2.17–2.26 | 11 | KSnN |

* * *

Sn–N: neighbours 1; average length, median 2.17 Å; average length, middle 80% 2.11–2.24 Å; crystals 4; example Sn3N. Sn–N: neighbours 2; average length, median 2.10 Å; average length, middle 80% 2.07–2.21 Å; crystals 14; example MgSn2N2. Sn–N: neighbours 3; average length, median 2.22 Å; average length, middle 80% 2.16–2.28 Å; crystals 24; example CaSn2N2. Sn–N: neighbours 4; average length, median 2.07 Å; average length, middle 80% 2.05–2.11 Å; crystals 32; example Ba5Sn2N6. Sn–N: neighbours 6; average length, median 2.18 Å; average length, middle 80% 2.17–2.56 Å; crystals 17; example KSnN3.

* * *

Ta(V)–F: neighbours 6; average length, median 1.90 Å; average length, middle 80% 1.90–1.95 Å; crystals 7; example LiTaF6. Ta(V)–F: neighbours 7; average length, median 1.95 Å; average length, middle 80% 1.95–1.97 Å; crystals 8; example CaTaF7.

* * *

| bond | neighbours | average length, median (Å) | average length, middle 80% (Å) | crystals | example |
| --- | --- | --- | --- | --- | --- |
| Ta–N | 3 | 2.04 | 1.94–2.22 | 9 | AlTa4N3 |
| Ta–N | 4 | 1.95 | 1.93–2.07 | 27 | Ba3Ta3N5 |
| Ta–N | 5 | 2.02 | 1.99–2.24 | 7 | Mn2TaN3 |
| Ta–N | 6 | 2.15 | 2.07–2.20 | 34 | TaNbN2 |

* * *

bond        neighbours  average length, median (Å)  average length, middle 80% (Å)  crystals  example
Tb(III)–Se  6           2.86                        2.84–2.89                       12        RbTbSe2